## Polymorphs of NaMg14La (calculated, from a machine-learned potential, ±10 kJ/mol)

A) Amm2, 393.7 Å³ per formula unit, relative energy 31.2 kJ/mol; a = 10.480 Å, b = 6.521 Å, c = 11.520 Å
   Na: 10 Mg at 3.22–3.40 Å, 2 La at 3.26 Å
   La: 2 Na at 3.26 Å, 10 Mg at 3.30–3.34 Å
   Mg: 8 to 12 Mg at 3.13–3.39 Å, 0 to 2 Na at 3.22–3.40 Å, 0 to 2 La at 3.30–3.34 Å
B) P-6m2, 394.8 Å³ per formula unit, relative energy 0.0 kJ/mol; a = 6.626 Å, c = 10.385 Å
   Na: 12 Mg at 3.21–3.31 Å
   La: 12 Mg at 3.28–3.31 Å
   Mg: 10 to 12 Mg at 3.16–3.46 Å, 0 to 2 La at 3.28–3.31 Å, 0 to 2 Na at 3.21–3.31 Å